Crystal structures (computed, machine-learned potential, ±1.2 kcal/mol per atom)

Na4MgC6N6S6
Space group P-31c (No. 163), 46 atoms in the conventional cell
Cell: a = 8.532 Å, c = 13.724 Å
Na ×4 at 0.3333 0.6667 0.9777; neighbours 3 N at 2.52 Å, 3 S at 2.94 Å
Na ×2 at 0.0000 0.0000 0.0000; neighbours 6 S at 3.00 Å
Na ×2 at 0.3333 0.6667 0.2500; neighbours 6 S at 3.04 Å
Mg ×2 at 0.6667 0.3333 0.2500; neighbours 6 N at 2.14 Å
C ×12 at 0.3367 0.9950 0.3641; neighbours 1 N at 1.17 Å, 1 S at 1.64 Å
S ×12 at 0.1549 0.8029 0.3916; neighbours 1 C at 1.64 Å, 3 Na at 2.94–3.04 Å
N ×12 at 0.3367 0.8694 0.8432; neighbours 1 C at 1.17 Å, 1 Mg at 2.14 Å, 1 Na at 2.52 Å
Volume 432.6 Å³ per formula unit, formation energy −213 kcal/mol

BeNbCo2
Space group Pm (No. 6), 4 atoms in the conventional cell
Cell: a = 2.645 Å, b = 3.946 Å, c = 4.659 Å, β = 102.24 °
Be ×1 at 0.8911 0.5000 0.2233; neighbours 5 Co at 2.22–2.58 Å, 4 Nb at 2.66 Å
Nb ×1 at 0.4916 0.0000 0.4886; neighbours 10 Co at 2.41–3.77 Å, 4 Nb at 2.64–3.95 Å, 4 Be at 2.66 Å
Co ×1 at 0.8784 0.0000 0.0049; neighbours 2 Be at 2.22 Å, 4 Nb at 2.41–3.17 Å, 6 Co at 2.51–2.66 Å
Co ×1 at 0.2390 0.5000 0.7832; neighbours 3 Be at 2.38–2.58 Å, 6 Co at 2.51–2.66 Å, 6 Nb at 2.57–3.77 Å
Volume 47.5 Å³ per formula unit, formation energy 0 kcal/mol

LiFe4P3O12
Space group P6_3 (No. 173), 40 atoms in the conventional cell
Cell: a = 9.460 Å, c = 5.893 Å
Li ×2 at 0.6667 0.3333 0.4833; neighbours 6 O at 2.11–2.29 Å
Fe ×6 at 0.6942 0.7418 0.2499; neighbours 5 O at 1.98–2.24 Å
Fe ×2 at 0.6667 0.3333 0.0098; neighbours 6 O at 2.12–2.19 Å
P ×6 at 0.6255 0.6065 0.7494; neighbours 4 O at 1.50–1.55 Å
O ×6 at 0.7445 0.6764 0.5460; neighbours 1 P at 1.55 Å, 2 Fe at 1.99–2.24 Å
O ×6 at 0.7453 0.6802 0.9521; neighbours 1 P at 1.55 Å, 2 Fe at 1.98–2.24 Å
O ×6 at 0.5558 0.4190 0.7578; neighbours 1 P at 1.55 Å, 2 Fe at 2.08–2.19 Å, 1 Li at 2.29 Å
O ×6 at 0.8439 0.4904 0.2475; neighbours 1 P at 1.50 Å, 1 Li at 2.11 Å, 1 Fe at 2.12 Å
Volume 228.4 Å³ per formula unit, formation energy −999 kcal/mol

OsC
Space group P-6m2 (No. 187), 2 atoms in the conventional cell
Cell: a = 2.904 Å, c = 2.740 Å
Os ×1 at 0.0000 0.0000 0.5000; neighbours 6 C at 2.17 Å, 8 Os at 2.74–2.90 Å
C ×1 at 0.6667 0.3333 0.0000; neighbours 6 Os at 2.17 Å
Volume 20.0 Å³ per formula unit, formation energy 44 kcal/mol


Crystal structure (±0.03 eV per atom)

### MgV28O70
Space group P1 (No. 1), 99 atoms in the conventional cell
Cell: a = 4.393 Å, b = 15.179 Å, c = 20.654 Å, α = 71.43 °, β = 89.87 °, γ = 89.97 °
Mg: neighbours 6 O at 2.05–2.11 Å
V: neighbours 4 to 5 O at 1.58–2.07 Å
O: neighbours 1 to 3 V at 1.58–2.07 Å, 0 to 1 Mg at 2.05–2.11 Å
Volume 1305.4 Å³ per formula unit, formation energy -229.88 eV per formula unit